# Crystal structures (calculated, from a machine-learned potential, ±0.05 eV per atom)

LuCr2O2
Space group P1 (No. 1), 20 atoms in the conventional cell
Cell: a = 6.472 Å, b = 7.216 Å, c = 7.359 Å, α = 109.31 °, β = 103.58 °, γ = 109.76 °
Lu ×1; neighbours 4 O at 2.16–2.25 Å
Lu ×1; neighbours 5 O at 2.13–2.34 Å
Lu ×1; neighbours 4 O at 2.11–2.38 Å
Lu ×1; neighbours 5 O at 2.15–2.64 Å
Cr ×1; neighbours 1 O at 1.97 Å, 2 Cr at 2.26–2.48 Å
Cr ×1; neighbours 2 O at 2.02 Å, 1 Cr at 2.47 Å
Cr ×1; neighbours 2 O at 2.00 Å, 1 Cr at 2.61 Å
Cr ×1; neighbours 2 O at 2.02–2.05 Å, 1 Cr at 2.53 Å
Cr ×1; neighbours 2 O at 2.00–2.03 Å, 1 Cr at 2.26 Å
Cr ×1; neighbours 3 O at 1.93–2.08 Å, 1 Cr at 2.48 Å
Cr ×1; neighbours 3 O at 2.07–2.32 Å, 1 Cr at 2.47 Å
Cr ×1; neighbours 2 O at 2.02–2.08 Å, 2 Cr at 2.53–2.61 Å
O ×1; neighbours 2 Cr at 1.97–2.12 Å, 2 Lu at 2.16 Å
O ×1; neighbours 2 Cr at 2.03–2.08 Å, 2 Lu at 2.16–2.21 Å
O ×1; neighbours 1 Cr at 2.00 Å, 3 Lu at 2.13–2.17 Å
O ×1; neighbours 2 Cr at 2.02–2.32 Å, 3 Lu at 2.14–2.28 Å
O ×1; neighbours 3 Cr at 1.93–2.08 Å, 2 Lu at 2.18–2.64 Å
O ×1; neighbours 2 Cr at 2.02 Å, 3 Lu at 2.25–2.38 Å
O ×1; neighbours 3 Cr at 2.00–2.07 Å, 1 Lu at 2.18 Å
O ×1; neighbours 2 Cr at 2.03–2.05 Å, 2 Lu at 2.11–2.34 Å
Volume 70.3 Å³ per formula unit, formation energy -8.50 eV per formula unit

MgRh
Space group Pm-3m (No. 221), 2 atoms in the conventional cell
Cell: a = 3.081 Å
Mg ×1; neighbours 8 Rh at 2.67 Å, 6 Mg at 3.08 Å
Rh ×1; neighbours 8 Mg at 2.67 Å, 6 Rh at 3.08 Å
Volume 29.2 Å³ per formula unit, formation energy -0.83 eV per formula unit
Same arrangement of atoms: YbIr, RuAl, HfCo, PdCu

Li2CoCrO4
Space group P2/m (No. 10), 8 atoms in the conventional cell
Cell: a = 4.911 Å, b = 2.847 Å, c = 4.993 Å, β = 109.18 °
Li ×1; neighbours 6 O at 2.11 Å
Li ×1; neighbours 6 O at 2.07 Å
Cr ×1; neighbours 6 O at 1.97 Å
Co ×1; neighbours 6 O at 1.93 Å
O ×2; neighbours 2 Co at 1.93 Å, 1 Cr at 1.97 Å, 3 Li at 2.07–2.12 Å
O ×2; neighbours 1 Co at 1.93 Å, 2 Cr at 1.97 Å, 3 Li at 2.08–2.11 Å
Volume 65.9 Å³ per formula unit, formation energy -16.64 eV per formula unit

MgCo5P8O28
Space group P1 (No. 1), 42 atoms in the conventional cell
Cell: a = 7.532 Å, b = 7.773 Å, c = 10.142 Å, α = 83.96 °, β = 72.31 °, γ = 85.42 °
Mg ×1; neighbours 5 O at 1.90–2.39 Å
Co ×1; neighbours 4 O at 1.78–1.90 Å
Co ×1; neighbours 5 O at 1.84–2.04 Å
Co ×1; neighbours 6 O at 1.83–2.08 Å
Co ×1; neighbours 5 O at 1.91–2.20 Å
Co ×1; neighbours 4 O at 1.77–1.87 Å
P ×1; neighbours 4 O at 1.49–1.61 Å
P ×1; neighbours 4 O at 1.45–1.64 Å
P ×1; neighbours 4 O at 1.45–1.61 Å
P ×1; neighbours 4 O at 1.49–1.59 Å
P ×1; neighbours 4 O at 1.50–1.57 Å
P ×1; neighbours 4 O at 1.49–1.56 Å
P ×1; neighbours 4 O at 1.46–1.64 Å
P ×1; neighbours 4 O at 1.52–1.54 Å
O ×1; neighbours 1 P at 1.53 Å, 1 Co at 1.84 Å
O ×1; neighbours 1 P at 1.59 Å, 1 Co at 1.87 Å, 1 Mg at 2.04 Å
O ×1; neighbours 1 P at 1.45 Å
O ×1; neighbours 2 P at 1.61–1.64 Å, 1 Mg at 2.39 Å
O ×1; neighbours 1 P at 1.49 Å, 1 Co at 1.89 Å
O ×1; neighbours 1 P at 1.45 Å
O ×1; neighbours 1 P at 1.53 Å, 1 Co at 1.81 Å
O ×1; neighbours 1 P at 1.49 Å, 1 Co at 1.90 Å
O ×1; neighbours 1 P at 1.60 Å, 2 Co at 2.01–2.06 Å
O ×1; neighbours 1 P at 1.50 Å, 1 Co at 1.90 Å
O ×1; neighbours 1 P at 1.56 Å, 2 Co at 2.02–2.06 Å
O ×1; neighbours 1 P at 1.55 Å, 2 Co at 2.04–2.08 Å
O ×1; neighbours 1 P at 1.52 Å, 1 Co at 1.87 Å
O ×1; neighbours 2 P at 1.57–1.61 Å
O ×1; neighbours 2 P at 1.56–1.59 Å
O ×1; neighbours 1 P at 1.51 Å, 1 Co at 1.91 Å
O ×1; neighbours 1 P at 1.54 Å, 2 Co at 2.00–2.08 Å
O ×1; neighbours 1 P at 1.54 Å, 1 Mg at 2.01 Å, 1 Co at 2.09 Å
O ×1; neighbours 1 P at 1.51 Å, 1 Co at 1.87 Å
O ×1; neighbours 1 P at 1.55 Å, 2 Co at 2.05–2.20 Å
O ×1; neighbours 1 P at 1.53 Å, 1 Co at 1.77 Å
O ×1; neighbours 1 P at 1.53 Å, 1 Co at 1.87 Å
O ×1; neighbours 1 P at 1.46 Å
O ×1; neighbours 1 P at 1.52 Å, 1 Co at 1.83 Å
O ×1; neighbours 2 P at 1.54–1.64 Å
O ×1; neighbours 1 P at 1.49 Å, 1 Mg at 1.97 Å
O ×1; neighbours 1 P at 1.58 Å, 1 Co at 1.78 Å
O ×1; neighbours 1 P at 1.49 Å, 1 Mg at 1.90 Å
Volume 561.8 Å³ per formula unit, formation energy -85.01 eV per formula unit

MgTi4O8
Space group P1 (No. 1), 13 atoms in the conventional cell
Cell: a = 5.002 Å, b = 5.003 Å, c = 6.064 Å, α = 90.50 °, β = 90.48 °, γ = 105.38 °
Mg ×1; neighbours 4 O at 1.95–2.02 Å
Ti ×1; neighbours 6 O at 1.93–2.13 Å, 1 Ti at 2.74 Å
Ti ×1; neighbours 6 O at 1.90–2.09 Å, 3 Ti at 2.74–2.84 Å
Ti ×1; neighbours 6 O at 1.89–2.07 Å, 1 Ti at 2.80 Å
Ti ×1; neighbours 6 O at 1.79–2.21 Å, 1 Ti at 2.84 Å
O ×1; neighbours 3 Ti at 2.01–2.06 Å, 1 Mg at 2.02 Å
O ×1; neighbours 2 Ti at 1.79–2.07 Å, 1 Mg at 1.95 Å
O ×1; neighbours 2 Ti at 1.89 Å, 1 Mg at 1.96 Å
O ×1; neighbours 3 Ti at 1.99–2.13 Å, 1 Mg at 2.02 Å
O ×1; neighbours 4 Ti at 2.04–2.09 Å
O ×1; neighbours 3 Ti at 1.92–2.04 Å
O ×1; neighbours 4 Ti at 1.94–2.21 Å
O ×1; neighbours 3 Ti at 1.89–2.00 Å
Volume 146.3 Å³ per formula unit, formation energy -41.25 eV per formula unit

Li4VS4
Space group Pnma (No. 62), 36 atoms in the conventional cell
Cell: a = 14.025 Å, b = 7.670 Å, c = 6.100 Å
Li ×4; neighbours 6 S at 2.56–2.83 Å
Li ×4; neighbours 4 S at 2.42–2.45 Å
Li ×8; neighbours 4 S at 2.39–2.51 Å
V ×4; neighbours 4 S at 2.20–2.24 Å
S ×4; neighbours 1 V at 2.24 Å, 5 Li at 2.42–2.56 Å
S ×4; neighbours 1 V at 2.20 Å, 5 Li at 2.44–2.83 Å
S ×8; neighbours 1 V at 2.22 Å, 4 Li at 2.39–2.57 Å
Volume 164.0 Å³ per formula unit, formation energy -11.47 eV per formula unit

MgSb2O4
Space group P1 (No. 1), 42 atoms in the conventional cell
Cell: a = 6.214 Å, b = 6.661 Å, c = 17.061 Å, α = 97.68 °, β = 91.53 °, γ = 107.59 °
Mg ×1; neighbours 5 O at 1.98–2.22 Å
Mg ×1; neighbours 4 O at 2.00–2.10 Å
Mg ×1; neighbours 5 O at 2.02–2.19 Å
Mg ×1; neighbours 5 O at 1.93–2.10 Å
Mg ×1; neighbours 4 O at 1.92–2.03 Å
Mg ×1; neighbours 5 O at 1.99–2.17 Å
Sb ×1; neighbours 3 O at 1.92–2.00 Å
Sb ×1; neighbours 4 O at 2.02–2.23 Å
Sb ×1; neighbours 3 O at 1.96–2.06 Å
Sb ×1; neighbours 4 O at 2.01–2.31 Å
Sb ×1; neighbours 3 O at 1.96–1.99 Å
Sb ×1; neighbours 4 O at 1.92–2.25 Å
Sb ×1; neighbours 4 O at 2.00–2.23 Å
Sb ×1; neighbours 3 O at 1.95–1.99 Å
Sb ×1; neighbours 3 O at 1.97–2.04 Å
Sb ×1; neighbours 4 O at 2.07–2.15 Å
Sb ×1; neighbours 3 O at 1.93–2.00 Å
Sb ×1; neighbours 3 O at 1.91–2.06 Å
O ×1; neighbours 1 Mg at 1.98 Å, 3 Sb at 2.23–2.31 Å
O ×1; neighbours 1 Mg at 2.00 Å, 2 Sb at 2.05–2.08 Å
O ×1; neighbours 2 Sb at 2.00–2.07 Å, 1 Mg at 2.22 Å
O ×1; neighbours 1 Sb at 1.92 Å, 2 Mg at 1.96–2.05 Å
O ×1; neighbours 1 Sb at 1.98 Å, 2 Mg at 2.08–2.15 Å
O ×1; neighbours 2 Sb at 2.00–2.07 Å, 1 Mg at 2.06 Å
O ×1; neighbours 2 Sb at 1.97–1.99 Å, 1 Mg at 2.17 Å
O ×1; neighbours 2 Sb at 2.02–2.03 Å, 1 Mg at 2.02 Å
O ×1; neighbours 2 Sb at 1.97–2.06 Å
O ×1; neighbours 2 Sb at 2.04–2.06 Å, 1 Mg at 2.07 Å
O ×1; neighbours 1 Sb at 1.96 Å, 2 Mg at 2.10–2.19 Å
O ×1; neighbours 2 Sb at 2.01 Å, 1 Mg at 2.06 Å
O ×1; neighbours 2 Mg at 1.93–1.99 Å, 1 Sb at 2.01 Å
O ×1; neighbours 2 Sb at 1.96–2.25 Å, 1 Mg at 2.15 Å
O ×1; neighbours 1 Sb at 1.92 Å, 1 Mg at 2.09 Å
O ×1; neighbours 2 Sb at 1.95–2.15 Å, 1 Mg at 2.00 Å
O ×1; neighbours 2 Sb at 1.98–2.04 Å
O ×1; neighbours 2 Sb at 1.96–2.00 Å, 1 Mg at 2.08 Å
O ×1; neighbours 2 Sb at 1.99–2.12 Å, 1 Mg at 2.10 Å
O ×1; neighbours 2 Sb at 1.97–2.03 Å, 1 Mg at 2.10 Å
O ×1; neighbours 1 Sb at 1.97 Å, 2 Mg at 1.98–2.21 Å
O ×1; neighbours 1 Sb at 1.91 Å, 1 Mg at 1.92 Å
O ×1; neighbours 1 Sb at 1.93 Å, 2 Mg at 2.00–2.02 Å
O ×1; neighbours 2 Sb at 1.97–2.11 Å, 1 Mg at 2.03 Å
Volume 110.9 Å³ per formula unit, formation energy -12.47 eV per formula unit

LiMn2P2O8
Space group Pc (No. 7), 26 atoms in the conventional cell
Cell: a = 7.751 Å, b = 5.542 Å, c = 7.417 Å, β = 111.55 °
Li ×2; neighbours 5 O at 1.97–2.06 Å
Mn ×2; neighbours 5 O at 2.07–2.57 Å
Mn ×2; neighbours 5 O at 1.87–1.97 Å
P ×2; neighbours 4 O at 1.53 Å
P ×2; neighbours 4 O at 1.51–1.57 Å
O ×2; neighbours 1 P at 1.53 Å, 1 Mn at 1.97 Å, 1 Li at 2.01 Å
O ×2; neighbours 1 P at 1.52 Å, 1 Li at 1.97 Å, 1 Mn at 2.07 Å
O ×2; neighbours 1 P at 1.57 Å, 1 Mn at 1.94 Å, 1 Li at 2.03 Å
O ×2; neighbours 1 P at 1.54 Å, 1 Mn at 1.87 Å
O ×2; neighbours 1 P at 1.57 Å, 2 Mn at 1.96–2.57 Å, 1 Li at 1.97 Å
O ×2; neighbours 1 P at 1.51 Å, 1 Mn at 2.09 Å
O ×2; neighbours 1 P at 1.53 Å, 1 Mn at 1.94 Å, 1 Li at 2.06 Å
O ×2; neighbours 1 P at 1.53 Å, 2 Mn at 2.07–2.22 Å
Volume 148.2 Å³ per formula unit, formation energy -31.49 eV per formula unit